## Relaxed crystal structure (computed, from a machine-learned potential, ±0.7 kcal/mol per atom)

EuYAl6B8O24
Space group C2 (No. 5), 80 atoms in the conventional cell
Cell: a = 7.197 Å, b = 9.269 Å, c = 11.009 Å, β = 102.86 °
Eu ×2 at 0.5000 0.0002 0.5000; neighbours 12 O at 2.33–3.06 Å
Y ×2 at 0.5000 0.4997 0.0000; neighbours 12 O at 2.29–3.06 Å
Al ×4 at 0.5559 0.7215 0.2773; neighbours 6 O at 1.85–1.93 Å
Al ×4 at 0.5560 0.2226 0.7786; neighbours 6 O at 1.85–1.93 Å
Al ×2 at 0.5000 0.5570 0.5000; neighbours 6 O at 1.84–1.93 Å
Al ×2 at 0.5000 0.0551 0.0000; neighbours 6 O at 1.86–1.93 Å
B ×4 at 0.6923 0.2799 0.4709; neighbours 3 O at 1.36–1.38 Å
B ×4 at 0.6924 0.7779 0.9715; neighbours 3 O at 1.37 Å
B ×4 at 0.2490 0.9424 0.2484; neighbours 3 O at 1.36–1.38 Å
B ×4 at 0.7503 0.0001 0.2497; neighbours 3 O at 1.38 Å
O ×4 at 0.3409 0.2035 0.0456; neighbours 1 B at 1.38 Å, 2 Al at 1.92 Å, 2 Y at 3.05 Å
O ×4 at 0.3411 0.7057 0.5454; neighbours 1 B at 1.38 Å, 2 Al at 1.93 Å, 2 Eu at 3.04 Å
O ×4 at 0.2510 0.0910 0.2508; neighbours 1 B at 1.38 Å, 2 Al at 1.92 Å, 1 Eu at 3.04 Å, 1 Y at 3.06 Å
O ×4 at 0.6015 0.0748 0.1753; neighbours 1 B at 1.38 Å, 2 Al at 1.91 Å
O ×4 at 0.1006 0.0743 0.6757; neighbours 1 B at 1.38 Å, 2 Al at 1.91 Å
O ×4 at 0.7495 0.8511 0.2495; neighbours 1 B at 1.38 Å, 2 Al at 1.91 Å
O ×4 at 0.5615 0.2029 0.3875; neighbours 1 B at 1.36 Å, 1 Al at 1.85 Å, 1 Eu at 2.35 Å
O ×4 at 0.5598 0.6994 0.8900; neighbours 1 B at 1.37 Å, 1 Al at 1.86 Å, 1 Y at 2.30 Å
O ×4 at 0.3111 0.9242 0.0150; neighbours 1 B at 1.37 Å, 1 Al at 1.86 Å, 1 Y at 2.32 Å
O ×4 at 0.8138 0.9254 0.5144; neighbours 1 B at 1.36 Å, 1 Al at 1.84 Å, 1 Eu at 2.33 Å
O ×4 at 0.4077 0.8724 0.3111; neighbours 1 B at 1.36 Å, 1 Al at 1.85 Å, 1 Eu at 2.36 Å
O ×4 at 0.4125 0.3760 0.8158; neighbours 1 B at 1.37 Å, 1 Al at 1.86 Å, 1 Y at 2.29 Å
Volume 358.0 Å³ per formula unit, formation energy -2951 kcal/mol